# Crystal structure (calculated, machine-learned potential, ±0.7 kcal/mol per atom)

### Li2MgTi3O8
Space group R3m (No. 160), 42 atoms in the conventional cell
Cell: a = 5.907 Å, c = 14.303 Å
Li ×3 at 0.0000 0.0000 0.3734
Li ×3 at 0.0000 0.0000 0.7566
Mg ×3 at 0.0000 0.0000 0.9925
Ti ×9 at 0.8357 0.6715 0.5406
O ×3 at 0.0000 0.0000 0.1325
O ×9 at 0.8474 0.6947 0.2812
O ×3 at 0.0000 0.0000 0.6160
O ×9 at 0.1531 0.3062 0.4711
Volume 144.1 Å³ per formula unit, formation energy −991 kcal/mol
Same arrangement of atoms: Li2NiFe3O8, Li2NiCr3O8, Li2CoMn3O8, Li2Co3NiO8